Mixtures of solids and their lowest-energy products at 0 K (computed, from a machine-learned potential)

SmN + Ge3N4: no products of lower energy found
2 YbBr3 + 3 Sr -> 2 Yb + 3 SrBr2   -628 ± 20 kJ/mol
HgTe + SrTe: no products of lower energy found
ScBr3 + YBr3: no products of lower energy found

EuSe + PdSe2: no products of lower energy found

HgTe + SrTe: no products of lower energy found

ErF3 + HF: no products of lower energy found

HBr + BaBr2: no products of lower energy found

NdN + CrN: no products of lower energy found

ReS2 + Hg: no products of lower energy found

3 PdO + 2 Nd → 3 Pd + Nd2O3   -1468 ± 15 kJ/mol
ThS2 + Gd2S3: no products of lower energy found
As2Se3 + 2 K2Se → K4As2Se5   -186 ± 30 kJ/mol
TlBr3 + SbBr3: no products of lower energy found
RhF3 + MgF2: no products of lower energy found
BaCl2 + CrCl3: no products of lower energy found
SnF2 + ThF4: no products of lower energy found
KCl + HfCl4: no products of lower energy found
2 Si3N4 + 11 U → 8 UN + 3 USi2   -1083 ± 200 kJ/mol
K2Se + HfSe2: no products of lower energy found

LiF + CoF3 → LiCoF4
Formation energies (eV): LiF -6.424; CoF3 -8.161; LiCoF4 -14.776.
ΔE = 1×(-14.776) − 1×(-6.424) − 1×(-8.161) ≈ -0.19 ± 0.04 eV

CuO + TcO2: no products of lower energy found